## Crystal structure (computed, ±0.03 eV/atom)

### FeP4O12
Space group P2_1/c (No. 14), 68 atoms in the conventional cell
Cell: a = 8.900 Å, b = 9.026 Å, c = 14.593 Å, β = 126.53 °
Fe ×4 at 0.9247 0.5259 0.1992; neighbours 5 O at 2.01–2.08 Å
P ×4 at 0.2715 0.2914 0.5183; neighbours 4 O at 1.45–1.56 Å
P ×4 at 0.6700 0.2694 0.6058; neighbours 4 O at 1.47–1.61 Å
P ×4 at 0.0835 0.2634 0.6284; neighbours 4 O at 1.47–1.60 Å
P ×4 at 0.2892 0.6072 0.5668; neighbours 3 O at 1.61–1.68 Å
O ×4 at 0.1455 0.3995 0.6989; neighbours 1 P at 1.48 Å, 1 Fe at 2.04 Å
O ×4 at 0.8228 0.3613 0.6975; neighbours 1 P at 1.47 Å, 1 Fe at 2.08 Å
O ×4 at 0.1960 0.3004 0.9177; neighbours 1 P at 1.45 Å, 1 Fe at 2.08 Å
O ×4 at 0.4288 0.5393 0.1304; neighbours 1 O at 1.21 Å
O ×4 at 0.8056 0.5472 0.5130; neighbours 2 P at 1.56–1.68 Å
O ×4 at 0.9390 0.6228 0.8297; neighbours 1 P at 1.47 Å, 1 Fe at 2.01 Å
O ×4 at 0.3110 0.6071 0.8930; neighbours 1 P at 1.47 Å, 1 Fe at 2.07 Å
O ×4 at 0.0991 0.7038 0.4979; neighbours 2 P at 1.60–1.62 Å
O ×4 at 0.3975 0.6670 0.5166; neighbours 2 P at 1.61 Å
O ×4 at 0.3666 0.5767 0.1813; neighbours 1 O at 1.21 Å
O ×4 at 0.5123 0.6902 0.4007; neighbours 2 P at 1.56–1.61 Å
O ×4 at 0.7693 0.7699 0.3985; neighbours 2 P at 1.56–1.60 Å
Volume 235.5 Å³ per formula unit, formation energy -1.923 eV/atom